# Relaxed crystal structures (computed, machine-learned potential, ±0.05 eV per atom)

Y10Ta4O25
Space group P1 (No. 1), 78 atoms in the conventional cell
Cell: a = 3.721 Å, b = 6.410 Å, c = 42.195 Å, α = 86.99 °, β = 89.95 °, γ = 89.81 °
Y: neighbours 7 to 8 O at 2.17–2.80 Å
Ta: neighbours 6 to 8 O at 1.92–2.68 Å
O: neighbours 1 to 4 Y at 2.17–2.80 Å, 0 to 3 Ta at 1.92–2.68 Å
Volume 502.5 Å³ per formula unit, formation energy -145.12 eV per formula unit

---

CaNiGeH
Space group P4/nmm (No. 129), 8 atoms in the conventional cell, origin choice 2
Cell: a = 3.985 Å, c = 7.671 Å
Ca ×2 at 0.2500 0.2500 0.8493; neighbours 4 H at 2.30 Å, 4 Ge at 3.17 Å, 4 Ni at 3.34 Å
Ni ×2 at 0.2500 0.7500 0.5000; neighbours 4 Ge at 2.33 Å, 4 Ni at 2.82 Å, 4 Ca at 3.34 Å
Ge ×2 at 0.2500 0.2500 0.3413; neighbours 4 Ni at 2.33 Å, 4 Ca at 3.17 Å
H ×2 at 0.2500 0.7500 0.0000; neighbours 4 Ca at 2.30 Å
Volume 60.9 Å³ per formula unit, formation energy -2.13 eV per formula unit
Same arrangement of atoms: PrOsPO

---

LiCrS2O8
Space group P1 (No. 1), 36 atoms in the conventional cell
Cell: a = 8.150 Å, b = 8.176 Å, c = 8.729 Å, α = 90.43 °, β = 117.39 °, γ = 119.82 °
Li ×1 at 0.3059 0.1295 0.4672; neighbours 6 O at 1.88–2.40 Å
Li ×1 at 0.5775 0.4041 0.3614; neighbours 4 O at 1.90–2.03 Å
Li ×1 at 0.9640 0.1778 0.3642; neighbours 4 O at 1.94–2.04 Å
Cr ×1 at 0.7090 0.3512 0.0584; neighbours 6 O at 1.93–2.02 Å
Cr ×1 at 0.2851 0.6460 0.9284; neighbours 6 O at 1.95 Å
Cr ×1 at 0.7008 0.8514 0.5525; neighbours 6 O at 1.95–2.02 Å
S ×1 at 0.7788 0.7392 0.2494; neighbours 4 O at 1.44–1.51 Å
S ×1 at 0.5060 0.0376 0.2498; neighbours 4 O at 1.42–1.50 Å
S ×1 at 0.2144 0.4769 0.2497; neighbours 4 O at 1.45–1.49 Å
S ×1 at 0.7911 0.5455 0.7451; neighbours 4 O at 1.45–1.48 Å
S ×1 at 0.5025 0.9591 0.7551; neighbours 4 O at 1.43–1.49 Å
S ×1 at 0.2052 0.2487 0.7486; neighbours 4 O at 1.45–1.47 Å
O ×1 at 0.4077 0.2918 0.9146; neighbours 1 S at 1.47 Å, 1 Cr at 1.95 Å
O ×1 at 0.7984 0.5038 0.9099; neighbours 1 S at 1.46 Å, 1 Cr at 1.94 Å
O ×1 at 0.9521 0.9443 0.2968; neighbours 1 S at 1.44 Å, 2 Li at 1.94–2.12 Å
O ×1 at 0.6448 0.1101 0.9359; neighbours 1 S at 1.49 Å, 1 Cr at 1.93 Å
O ×1 at 0.7322 0.6998 0.3982; neighbours 1 S at 1.51 Å, 1 Cr at 2.01 Å, 1 Li at 2.03 Å
O ×1 at 0.8456 0.6085 0.2274; neighbours 1 S at 1.47 Å, 1 Cr at 1.99 Å
O ×1 at 0.6243 0.2426 0.2359; neighbours 1 S at 1.50 Å, 1 Li at 1.99 Å, 1 Cr at 2.02 Å
O ×1 at 0.3595 0.0158 0.3060; neighbours 1 S at 1.42 Å, 1 Li at 2.00 Å
O ×1 at 0.9979 0.3827 0.2403; neighbours 1 S at 1.49 Å, 1 Li at 1.97 Å, 1 Cr at 2.02 Å
O ×1 at 0.7263 0.6872 0.7124; neighbours 1 S at 1.48 Å, 1 Cr at 1.96 Å
O ×1 at 0.6343 0.3666 0.5910; neighbours 1 S at 1.45 Å, 2 Li at 1.90–2.06 Å
O ×1 at 0.3293 0.9799 0.6284; neighbours 1 S at 1.43 Å, 1 Li at 1.88 Å
O ×1 at 0.6922 0.0226 0.3868; neighbours 1 S at 1.50 Å, 1 Cr at 2.02 Å, 1 Li at 2.04 Å
O ×1 at 0.3746 0.6651 0.3986; neighbours 1 S at 1.47 Å, 1 Cr at 1.96 Å
O ×1 at 0.2842 0.3422 0.2823; neighbours 1 S at 1.45 Å, 2 Li at 1.93–2.40 Å
O ×1 at 0.0153 0.6397 0.7737; neighbours 1 S at 1.47 Å, 1 Cr at 1.95 Å
O ×1 at 0.6588 0.9887 0.6994; neighbours 1 S at 1.48 Å, 1 Cr at 1.95 Å
O ×1 at 0.4065 0.7611 0.7804; neighbours 1 S at 1.48 Å, 1 Cr at 1.95 Å
O ×1 at 0.1413 0.3782 0.7834; neighbours 1 S at 1.47 Å, 1 Cr at 1.95 Å
O ×1 at 0.2359 0.2771 0.5972; neighbours 1 S at 1.45 Å, 2 Li at 1.94–2.08 Å
O ×1 at 0.3924 0.9003 0.0736; neighbours 1 S at 1.45 Å, 1 Cr at 1.96 Å
O ×1 at 0.0256 0.0424 0.7074; neighbours 1 S at 1.47 Å, 1 Cr at 1.96 Å
O ×1 at 0.1733 0.5141 0.0770; neighbours 1 S at 1.46 Å, 1 Cr at 1.95 Å
O ×1 at 0.5706 0.6784 0.0825; neighbours 1 S at 1.46 Å, 1 Cr at 1.95 Å
Volume 142.2 Å³ per formula unit, formation energy -22.49 eV per formula unit

---

Ce2Au2In
Space group P4/mbm (No. 127), 10 atoms in the conventional cell
Cell: a = 8.007 Å, c = 3.913 Å
Ce ×4 at 0.6743 0.1743 0.5000; neighbours 6 Au at 2.99–3.12 Å, 4 In at 3.55 Å, 7 Ce at 3.91–4.18 Å
In ×2 at 0.0000 0.0000 0.0000; neighbours 4 Au at 3.16 Å, 8 Ce at 3.55 Å
Au ×4 at 0.1259 0.6259 0.0000; neighbours 1 Au at 2.85 Å, 6 Ce at 2.99–3.12 Å, 2 In at 3.16 Å
Volume 125.4 Å³ per formula unit, formation energy -3.95 eV per formula unit
Same arrangement of atoms: Dy2Pd2In, Pr2Ni2Cd, MgDy2Cu2, Dy2Ni2In